## Bond lengths by coordination number (calculated, machine-learned potential)

- Os(VI)–N: neighbours 4, average length, median 1.87 Å, average length, middle 80% 1.80–1.89 Å, crystals 5, example Li6OsN4

* * *

bond,neighbours,"average length, median (Å)","average length, middle 80% (Å)",crystals,example
Os–N,3,1.85,1.74–1.91,5,SnOsN
Os–N,4,1.89,1.82–1.96,27,CsOsN2
Os–N,6,2.04,1.97–2.12,11,KOsH18N6Cl4O8